Crystal structure (computed, machine-learned potential, ±0.03 eV/atom)

TaCl5
Space group C2/m (No. 12), 72 atoms in the conventional cell
Cell: a = 18.146 Å, b = 17.685 Å, c = 5.776 Å, β = 90.62 °
Ta ×8 at 0.1667 0.3890 0.4812; neighbours 6 Cl at 2.25–2.54 Å
Ta ×4 at 0.0000 0.8890 0.0000; neighbours 6 Cl at 2.25–2.54 Å
Cl ×8 at 0.0645 0.4024 0.2457; neighbours 1 Ta at 2.30 Å
Cl ×8 at 0.1107 0.3082 0.7247; neighbours 1 Ta at 2.25 Å
Cl ×4 at 0.4477 0.5000 0.7714; neighbours 2 Ta at 2.54 Å
Cl ×8 at 0.9438 0.1920 0.7544; neighbours 1 Ta at 2.25 Å
Cl ×8 at 0.3979 0.5972 0.2284; neighbours 1 Ta at 2.30 Å
Cl ×4 at 0.2186 0.5000 0.2556; neighbours 2 Ta at 2.54 Å
Cl ×8 at 0.2228 0.6920 0.2388; neighbours 1 Ta at 2.25 Å
Cl ×8 at 0.2689 0.5971 0.7158; neighbours 1 Ta at 2.30 Å
Cl ×4 at 0.1143 0.5000 0.7056; neighbours 2 Ta at 2.54 Å
Volume 154.4 Å³ per formula unit, formation energy −1.508 eV/atom